# Crystal structure (calculated, from a machine-learned potential, ±0.7 kcal/mol per atom)

### AgFe2S3
Space group P2_1/c (No. 14), 24 atoms in the conventional cell
Cell: a = 6.672 Å, b = 6.459 Å, c = 13.292 Å, β = 119.94 °
Fe ×4 at 0.1708 0.1243 0.0015; neighbours 4 S at 2.25–2.29 Å
Fe ×4 at 0.8387 0.1280 0.1731; neighbours 4 S at 2.25–2.30 Å
Ag ×4 at 0.5037 0.1154 0.3387; neighbours 4 S at 2.49–2.54 Å
S ×4 at 0.5016 0.2299 0.1566; neighbours 2 Fe at 2.25 Å, 2 Ag at 2.49–2.53 Å
S ×4 at 0.8570 0.2297 0.0126; neighbours 3 Fe at 2.28–2.29 Å, 1 Ag at 2.54 Å
S ×4 at 0.1478 0.2730 0.3319; neighbours 3 Fe at 2.28–2.30 Å, 1 Ag at 2.54 Å
Volume 124.1 Å³ per formula unit, formation energy -51 kcal/mol